Reaction energies between solids at 0 K (calculated)

3 SrO + 2 AlF3 -> 3 SrF2 + Al2O3   -136 ± 5 kcal/mol
SrTe + CdSe -> SrSe + CdTe   -6 ± 3 kcal/mol
3 CdCl2 + 2 YI3 -> 3 CdI2 + 2 YCl3   -49 ± 3 kcal/mol
3 Rb2O + 2 AlCl3 -> 6 RbCl + Al2O3   -456 ± 7 kcal/mol
4 YCl3 + 3 ZrSe2 -> 2 Y2Se3 + 3 ZrCl4   74 ± 17 kcal/mol
3 SrO + 2 LaCl3 -> 3 SrCl2 + La2O3   -89 ± 5 kcal/mol
3 BeCl2 + 2 LaF3 -> 3 BeF2 + 2 LaCl3   -73 ± 3 kcal/mol
3 BeCl2 + La2Se3 -> 3 BeSe + 2 LaCl3   -35 ± 10 kcal/mol
2 Li3N + 3 SrF2 -> 6 LiF + Sr3N2   6 ± 13 kcal/mol
3 BeTe + 2 GdN -> Be3N2 + Gd2Te3   -94 ± 8 kcal/mol

Sr4M6O, M = Cl, Br and I, space group P6_3mc (No. 186) (±0.7 kcal/mol per atom)

| compound | a (Å) | c (Å) | M–Sr distance (Å) | formation energy from the elements (kcal/mol) |
| --- | --- | --- | --- | --- |
| Sr4Cl6O | 9.406 | 7.162 | 2.95 | -754 |
| Sr4Br6O | 9.796 | 7.509 | 3.09 | -665 |
| Sr4I6O | 10.403 | 8.039 | 3.30 | -560 |